## Lowest-energy products of mixtures of solids, 0 K (computed)

Sm2Te3 + NiTe: no products of lower energy found

3 SiI4 + 3 Ti → 2 Si + SiI3 + 3 TiI3
Formation energies (kcal/mol): SiI4 -49.44; Ti 0.00; Si 0.00; SiI3 -38.15; TiI3 -86.19.
ΔE = 2×(0.00) + 1×(-38.15) + 3×(-86.19) − 3×(-49.44) − 3×(0.00) ≈ -148 ± 8 kcal/mol

---

SrBr2 + Th: no products of lower energy found

Er2Te3 + Na2Te: no products of lower energy found

WO3 + Bi: no products of lower energy found

3 BeI2 + 2 Dy → 3 Be + 2 DyI3
Formation energies (kJ/mol): BeI2 -210.04; Dy 0.00; Be 0.00; DyI3 -583.78.
ΔE = 3×(0.00) + 2×(-583.78) − 3×(-210.04) − 2×(0.00) ≈ -537 ± 20 kJ/mol

SmI3 + Pm → PmI + SmI2
Formation energies (kJ/mol): SmI3 -586.5; Pm 0.0; PmI -214.5; SmI2 -533.7.
ΔE = 1×(-214.5) + 1×(-533.7) − 1×(-586.5) − 1×(0.0) ≈ -162 ± 10 kJ/mol

23 TiSe2 + 23 Hf → Hf23Se25 + 2 Ti5Se4 + 13 TiSe
Formation energies (kJ/mol): TiSe2 -355.66; Hf 0.00; Hf23Se25 -6488.77; Ti5Se4 -1032.99; TiSe -251.88.
ΔE = 1×(-6488.77) + 2×(-1032.99) + 13×(-251.88) − 23×(-355.66) − 23×(0.00) ≈ -3649 ± 150 kJ/mol

K2Se + Rb: no products of lower energy found

GdBr3 + Ce → Gd + CeBr3
Formation energies (kJ/mol): GdBr3 -811; Ce 0; Gd 0; CeBr3 -865.
ΔE = 1×(0) + 1×(-865) − 1×(-811) − 1×(0) = -54 ± 10 kJ/mol

SnCl2 + Au: no products of lower energy found

YI3 + AcI3: no products of lower energy found

---

SiF4 + PrF3: no products of lower energy found

MoF6 + Au: no products of lower energy found

ThF4 + Ru: no products of lower energy found

---

4 SiS2 + 4 Ce = 3 Si + Ce2S3 + Ce2SiS5   -1735 ± 50 kJ/mol
ScF3 + Au: no products of lower energy found
Cs2O + Os: no products of lower energy found
La2S3 + 3 Sr = 2 La + 3 SrS   -237 ± 30 kJ/mol
HgCl2 + TcCl4: no products of lower energy found
TlF3 + XeF4: no products of lower energy found
3 PdBr2 + 2 Tb = 3 Pd + 2 TbBr3   -1227 ± 20 kJ/mol
AsI3 + BiI3: no products of lower energy found